KF with fluorides of group 4 (computed, ±1.5 kcal/mol)

- Ti: reaction TiF4 + 2 KF ⟶ K2TiF6, reaction energy per formula unit formed -44 kcal/mol
- Zr: reaction ZrF4 + 2 KF ⟶ K2ZrF6, reaction energy per formula unit formed -30 kcal/mol
- Hf: reaction HfF4 + 2 KF ⟶ K2HfF6, reaction energy per formula unit formed -30 kcal/mol

KI with iodides of the lanthanides (±0.06 eV)

element: La, Ce, Pr, Nd
reaction: LaI3 + 2 KI = K2LaI5, CeI3 + 2 KI = K2CeI5, PrI3 + 2 KI = K2PrI5, NdI3 + 2 KI = K2NdI5
energy per formula unit of product (eV): −0.12, −0.14, −0.61, −0.60
change in volume (%): −2.6, −2.7, −15.2, −15.6

KF with fluorides of the 3d metals (±2 kcal/mol)

| element | reaction | reaction energy per formula unit formed (kcal/mol) | change in volume (%) |
| --- | --- | --- | --- |
| Mn | 2 MnF2 + 3 KF → K3Mn2F7 | −20 | −1.9 |
| Co | 2 CoF2 + 3 KF → K3Co2F7 | −25 | −4.4 |
| Ni | 2 NiF2 + 3 KF → K3Ni2F7 | −28 | −5.9 |
| Cu | 2 CuF2 + 3 KF → K3Cu2F7 | −21 | −4.9 |
| Zn | 2 ZnF2 + 3 KF → K3Zn2F7 | −25 | −5.1 |

K2S with sulfides of the 3d metals (±6 kcal/mol)

| element | reaction | energy per formula unit of product (kcal/mol) |
| --- | --- | --- |
| Mn | MnS + 3 K2S → K6MnS4 | -22 |
| Co | CoS + 3 K2S → K6CoS4 | -17 |
| Zn | ZnS + 3 K2S → K6ZnS4 | -17 |

K2O with oxides of group 6 (±20 kJ/mol)

| element | reaction | energy per formula unit of product (kJ/mol) |
| --- | --- | --- |
| Cr | 3 CrO3 + K2O ⟶ K2Cr3O10 | -531 |
| Mo | 3 MoO3 + K2O ⟶ K2Mo3O10 | -461 |
| W | 3 WO3 + K2O ⟶ K2W3O10 | -434 |

KCl with chlorides of group 13 (±1.7 kcal/mol)

element  reaction                 reaction energy per formula unit formed (kcal/mol)  change in volume (%)
Al       AlCl3 + 3 KCl ⟶ K3AlCl6  4                                                   3.3
Ga       GaCl3 + 3 KCl ⟶ K3GaCl6  8                                                   -3.9
Tl       TlCl3 + 3 KCl ⟶ K3TlCl6  11                                                  10.0